## Crystal structures (calculated, from a machine-learned potential, ±5 kJ/mol per atom)

Ba6Ru3Cl2O12
Space group P-3m1 (No. 164), 23 atoms in the conventional cell
Cell: a = 5.794 Å, c = 14.852 Å
Ba ×2; neighbours 3 O at 2.53 Å, 4 Cl at 3.17–3.46 Å
Ba ×2; neighbours 9 O at 2.65–2.92 Å, 1 Cl at 3.12 Å
Ba ×2; neighbours 12 O at 2.90–2.98 Å
Ru ×2; neighbours 6 O at 1.87–2.08 Å, 1 Ru at 2.60 Å
Ru ×1; neighbours 6 O at 1.98 Å, 2 Ru at 2.60 Å
Cl ×2; neighbours 5 Ba at 3.12–3.46 Å
O ×6; neighbours 1 Ru at 1.87 Å, 4 Ba at 2.53–2.95 Å
O ×6; neighbours 2 Ru at 1.98–2.08 Å, 4 Ba at 2.65–2.98 Å
Volume 431.7 Å³ per formula unit, formation energy -5056 kJ/mol

LiScVO4
Space group Imma (No. 74), 28 atoms in the conventional cell
Cell: a = 5.872 Å, b = 6.222 Å, c = 8.354 Å
Li ×4; neighbours 4 O at 1.97–2.10 Å
Sc ×4; neighbours 6 O at 2.07–2.09 Å
V ×4; neighbours 6 O at 1.87–1.99 Å
O ×8; neighbours 1 V at 1.87 Å, 1 Li at 1.97 Å, 2 Sc at 2.09 Å
O ×8; neighbours 2 V at 1.99 Å, 1 Sc at 2.07 Å, 1 Li at 2.10 Å
Volume 76.3 Å³ per formula unit, formation energy -2009 kJ/mol

MgCu3ScSe4
Space group P-43m (No. 215), 9 atoms in the conventional cell
Cell: a = 5.798 Å
Mg ×1; neighbours 4 Se at 2.53 Å
Sc ×1; neighbours 4 Se at 2.49 Å
Cu ×3; neighbours 4 Se at 2.50 Å
Se ×4; neighbours 1 Sc at 2.49 Å, 3 Cu at 2.50 Å, 1 Mg at 2.53 Å
Volume 194.9 Å³ per formula unit, formation energy -803 kJ/mol

Al8H22C14P8N4O33F2
Space group C2/c (No. 15), 364 atoms in the conventional cell
Cell: a = 21.603 Å, b = 13.751 Å, c = 14.238 Å, β = 99.51 °
Al ×8; neighbours 4 O at 1.71–1.75 Å
Al ×8; neighbours 4 O at 1.78–1.85 Å, 1 F at 1.86 Å
Al ×8; neighbours 4 O at 1.77–1.82 Å, 1 F at 1.92 Å
Al ×8; neighbours 4 O at 1.72–1.75 Å
P ×8; neighbours 4 O at 1.52–1.53 Å
P ×8; neighbours 4 O at 1.52 Å
P ×8; neighbours 4 O at 1.51–1.54 Å
P ×8; neighbours 4 O at 1.52 Å
H ×8; neighbours 1 C at 1.09 Å
H ×8; neighbours 1 C at 1.09 Å
H ×8; neighbours 1 C at 1.08 Å
H ×8; neighbours 1 C at 1.08 Å
H ×8; neighbours 1 C at 1.08 Å
H ×8; neighbours 1 N at 1.03 Å
H ×8; neighbours 1 C at 1.08 Å
H ×8; neighbours 1 C at 1.09 Å
H ×8; neighbours 1 C at 1.09 Å
H ×8; neighbours 1 C at 1.08 Å
H ×8; neighbours 1 C at 1.09 Å
C ×8; neighbours 1 H at 1.08 Å, 1 N at 1.35 Å, 1 C at 1.36 Å
C ×8; neighbours 1 H at 1.08 Å, 1 N at 1.35 Å, 1 C at 1.37 Å
C ×8; neighbours 3 H at 1.09 Å, 1 N at 1.46 Å
C ×8; neighbours 1 N at 1.33 Å, 2 C at 1.42 Å
C ×8; neighbours 3 H at 1.08 Å, 1 N at 1.46 Å
C ×8; neighbours 1 H at 1.08 Å, 2 C at 1.37–1.43 Å
C ×8; neighbours 1 H at 1.08 Å, 2 C at 1.36–1.42 Å
N ×8; neighbours 3 C at 1.33–1.46 Å
N ×8; neighbours 1 H at 1.03 Å, 2 C at 1.35 Å
O ×8; neighbours 1 P at 1.53 Å, 1 Al at 1.79 Å
O ×8; neighbours 1 P at 1.52 Å, 1 Al at 1.78 Å
O ×8; neighbours 1 P at 1.52 Å, 1 Al at 1.74 Å
O ×8; neighbours 1 P at 1.53 Å, 1 Al at 1.75 Å
O ×8; neighbours 1 P at 1.51 Å, 1 Al at 1.82 Å
O ×8; neighbours 1 P at 1.54 Å, 1 Al at 1.72 Å
O ×8; neighbours 1 P at 1.54 Å, 1 Al at 1.72 Å
O ×8; neighbours 1 P at 1.53 Å, 1 Al at 1.85 Å
O ×8; neighbours 1 P at 1.53 Å, 1 Al at 1.78 Å
O ×8; neighbours 1 P at 1.52 Å, 1 Al at 1.75 Å
O ×8; neighbours 1 P at 1.52 Å, 1 Al at 1.78 Å
O ×8; neighbours 1 P at 1.53 Å, 1 Al at 1.74 Å
O ×8; neighbours 1 P at 1.52 Å, 1 Al at 1.73 Å
O ×8; neighbours 1 P at 1.52 Å, 1 Al at 1.77 Å
O ×8; neighbours 1 P at 1.53 Å, 1 Al at 1.79 Å
O ×8; neighbours 1 P at 1.52 Å, 1 Al at 1.71 Å
O ×4
F ×8; neighbours 2 Al at 1.86–1.92 Å
Volume 1042.8 Å³ per formula unit, formation energy -14737 kJ/mol

Rb2TlTaF6
Space group C2/m (No. 12), 20 atoms in the conventional cell
Cell: a = 11.299 Å, b = 6.121 Å, c = 6.824 Å, β = 125.37 °
Rb ×4; neighbours 9 F at 2.81–3.65 Å
Ta ×2; neighbours 6 F at 2.06–2.08 Å
Tl ×2; neighbours 6 F at 2.67–2.77 Å
F ×8; neighbours 1 Ta at 2.08 Å, 1 Tl at 2.67 Å, 3 Rb at 2.82–3.65 Å
F ×4; neighbours 1 Ta at 2.06 Å, 1 Tl at 2.77 Å, 3 Rb at 2.81–3.17 Å
Volume 192.4 Å³ per formula unit, formation energy -2539 kJ/mol

Mg2Sc
Space group Cmcm (No. 63), 12 atoms in the conventional cell
Cell: a = 3.357 Å, b = 15.987 Å, c = 5.155 Å
Mg ×4; neighbours 6 Mg at 3.13–3.36 Å, 6 Sc at 3.14 Å
Mg ×4; neighbours 10 Mg at 3.13–3.36 Å, 2 Sc at 3.17 Å
Sc ×4; neighbours 8 Mg at 3.14–3.17 Å, 4 Sc at 3.27–3.36 Å
Volume 69.2 Å³ per formula unit, formation energy -7 kJ/mol